# AlXO3 (P6_3/mmc), X = Ti, V, Cr, Mn, Fe, Co, Ni and Cu (computed, machine-learned potential, ±0.03 eV per atom)

- AlTiO3: a 3.144 Å, c 11.893 Å, volume per formula unit 50.9 Å³, X–O distance 1.82 Å, formation energy from the elements -14.94 eV per formula unit
- AlVO3: a 3.096 Å, c 11.845 Å, volume per formula unit 49.2 Å³, X–O distance 1.79 Å, formation energy from the elements -13.67 eV per formula unit
- AlCrO3: a 3.094 Å, c 11.628 Å, volume per formula unit 48.2 Å³, X–O distance 1.79 Å, formation energy from the elements -12.83 eV per formula unit
- AlMnO3: a 3.147 Å, c 11.325 Å, volume per formula unit 48.6 Å³, X–O distance 1.82 Å, formation energy from the elements -12.54 eV per formula unit
- AlFeO3: a 3.110 Å, c 11.817 Å, volume per formula unit 49.5 Å³, X–O distance 1.80 Å, formation energy from the elements -11.92 eV per formula unit
- AlCoO3: a 3.073 Å, c 11.429 Å, volume per formula unit 46.7 Å³, X–O distance 1.77 Å, formation energy from the elements -10.50 eV per formula unit
- AlNiO3: a 3.089 Å, c 11.051 Å, volume per formula unit 45.7 Å³, X–O distance 1.78 Å, formation energy from the elements -10.04 eV per formula unit
- AlCuO3: a 3.125 Å, c 11.049 Å, volume per formula unit 46.7 Å³, X–O distance 1.80 Å, formation energy from the elements -8.66 eV per formula unit